Mg6CuCO8 polymorphs (computed, from a machine-learned potential, ±7 meV/atom)

1) Amm2, 150.7 Å³ per formula unit, relative energy 1 meV/atom; a = 8.736 Å, b = 5.891 Å, c = 5.856 Å
   Mg: 6 O at 2.08–2.35 Å
   Cu: 6 O at 1.96–2.08 Å
   C: 2 O at 1.35 Å
   O: 0 to 2 Cu at 1.96–2.08 Å, 4 to 6 Mg at 2.08–2.35 Å, 0 to 1 C at 1.35 Å
2) Amm2, 148.8 Å³ per formula unit, relative energy 0 meV/atom; a = 8.684 Å, b = 5.862 Å, c = 5.844 Å
   Mg: 6 O at 1.99–2.32 Å
   Cu: 6 O at 2.03–2.32 Å
   C: 2 O at 1.34 Å
   O: 0 to 2 Cu at 2.03–2.32 Å, 2 to 6 Mg at 1.99–2.32 Å, 0 to 1 C at 1.34 Å

---

Mg6CuC polymorphs (±1.2 kcal/mol)

a) Amm2, 141.8 Å³ per formula unit, relative energy 0.0 kcal/mol
   Mg: 2 C at 2.44 Å, 10 Mg at 2.72–3.40 Å, 1 Cu at 3.13 Å
   Mg: 2 C at 2.23 Å, 10 Mg at 2.84–3.40 Å
   Mg: 2 Cu at 2.58 Å, 1 C at 2.62 Å, 10 Mg at 2.84–3.49 Å
   Mg: 2 Cu at 2.69 Å, 12 Mg at 3.02–3.49 Å
   Cu: 8 Mg at 2.58–3.13 Å
   C: 8 Mg at 2.23–2.62 Å
b) Amm2, 142.0 Å³ per formula unit, relative energy 13.8 kcal/mol
   Mg: 1 C at 2.32 Å, 8 Mg at 2.78–3.11 Å, 2 Cu at 3.11–3.15 Å
   Mg: 2 C at 2.59 Å, 9 Mg at 2.85–3.41 Å, 2 Cu at 3.30 Å
   Mg: 2 Cu at 2.55 Å, 8 Mg at 2.84–3.29 Å
   Mg: 2 C at 2.35 Å, 2 Cu at 2.66 Å, 8 Mg at 2.78–3.41 Å
   Cu: 12 Mg at 2.55–3.30 Å
   C: 8 Mg at 2.32–2.59 Å

---

LiCuCO3 polymorphs (±0.9 kcal/mol)

A) C2/m, 69.3 Å³ per formula unit, relative energy 1.6 kcal/mol
   Li: 4 O at 1.87–2.02 Å
   Cu: 2 O at 1.85 Å
   C: 3 O at 1.25–1.30 Å
   O: 1 C at 1.25–1.30 Å, 0 to 1 Cu at 1.85 Å, 1 to 2 Li at 1.87–2.02 Å

B) P2_1/c, 58.0 Å³ per formula unit, relative energy 0.0 kcal/mol
   Li: 5 O at 1.91–2.15 Å
   Cu: 3 O at 1.90–2.30 Å
   C: 3 O at 1.26–1.30 Å
   O: 1 C at 1.26–1.30 Å, 0 to 3 Li at 1.91–2.15 Å, 0 to 2 Cu at 1.90–2.30 Å

C) P-1, 60.1 Å³ per formula unit, relative energy 2.8 kcal/mol
   Li: 4 O at 1.89–2.11 Å
   Cu: 3 O at 1.98–2.05 Å
   C: 3 O at 1.28 Å
   O: 1 C at 1.28 Å, 1 to 2 Li at 1.89–2.11 Å, 1 Cu at 1.98–2.05 Å

D) P1, 58.4 Å³ per formula unit, relative energy 3.9 kcal/mol
   Li: 5 O at 1.90–2.26 Å
   Cu: 3 to 4 O at 1.92–2.47 Å
   C: 3 O at 1.27–1.29 Å
   O: 1 C at 1.27–1.29 Å, 1 to 2 Cu at 1.92–2.47 Å, 1 to 2 Li at 1.90–2.26 Å

---

CuH2C2O4 polymorphs (±6 kJ/mol)

1) Pbca, 98.1 Å³ per formula unit, relative energy 99.0 kJ/mol
   Cu: 1 C at 1.97 Å, 4 O at 1.99–2.39 Å
   H: 0 to 1 O at 0.99 Å, 0 to 1 C at 1.09 Å
   C: 2 O at 1.24–1.33 Å, 0 to 1 Cu at 1.97 Å, 0 to 1 H at 1.09 Å
   O: 0 to 1 H at 0.99 Å, 1 C at 1.24–1.33 Å, 0 to 2 Cu at 1.99–2.39 Å
2) Pbca, 95.4 Å³ per formula unit, relative energy 0.0 kJ/mol
   Cu: 5 O at 1.94–2.39 Å
   H: 1 C at 1.09 Å
   C: 1 H at 1.09 Å, 2 O at 1.25 Å
   O: 1 C at 1.25 Å, 1 to 2 Cu at 1.94–2.39 Å
3) Pbca, 92.5 Å³ per formula unit, relative energy 106.1 kJ/mol
   Cu: 1 C at 1.95 Å, 3 O at 1.99–2.07 Å
   H: 0 to 1 O at 0.98 Å, 0 to 1 C at 1.09 Å
   C: 2 O at 1.24–1.33 Å, 0 to 1 Cu at 1.95 Å, 0 to 1 H at 1.09 Å
   O: 0 to 1 H at 0.98 Å, 1 C at 1.24–1.33 Å, 0 to 1 Cu at 1.99–2.07 Å
4) P2_1/c, 96.3 Å³ per formula unit, relative energy 0.9 kJ/mol
   Cu: 4 O at 1.95 Å
   H: 1 C at 1.09 Å
   C: 1 H at 1.09 Å, 2 O at 1.26 Å
   O: 1 C at 1.26 Å, 1 Cu at 1.95 Å

---

CuH14C4N4O8 polymorphs (±5 kcal/mol)

1) P2_1/c, 280.6 Å³ per formula unit, relative energy 104.1 kcal/mol; a = 8.379 Å, b = 7.533 Å, c = 8.979 Å, β = 98.1 °
   Cu: 6 O at 1.98–2.29 Å
   H: 0 to 1 N at 1.02 Å, 0 to 1 C at 1.09 Å, 0 to 1 O at 0.97 Å
   C: 1 H at 1.09 Å, 1 to 2 O at 1.24 Å, 0 to 1 N at 1.33 Å
   N: 1 to 2 H at 1.02 Å, 1 N at 1.40 Å, 0 to 1 C at 1.33 Å
   O: 0 to 2 H at 0.97 Å, 0 to 1 Cu at 1.98–2.29 Å, 0 to 1 C at 1.24 Å

2) P2_1, 310.2 Å³ per formula unit, relative energy 152.1 kcal/mol; a = 6.845 Å, b = 10.057 Å, c = 9.200 Å, β = 101.6 °
   Cu: 2 O at 1.87 Å
   H: 0 to 1 C at 1.09 Å, 0 to 1 N at 1.01 Å, 0 to 1 O at 0.97–1.05 Å
   C: 1 H at 1.09 Å, 1 to 2 O at 1.22–1.35 Å, 0 to 1 N at 1.26–1.34 Å
   N: 0 to 2 H at 1.01 Å, 1 N at 1.33–1.39 Å, 0 to 1 C at 1.26–1.34 Å
   O: 0 to 2 H at 0.97–1.05 Å, 0 to 1 Cu at 1.87 Å, 0 to 1 C at 1.22–1.35 Å

3) P2_1/c, 275.5 Å³ per formula unit, relative energy 121.9 kcal/mol; a = 8.522 Å, b = 7.536 Å, c = 8.588 Å, β = 92.7 °
   Cu: 4 O at 1.95 Å
   H: 0 to 1 N at 1.02 Å, 0 to 1 C at 1.09 Å, 0 to 1 O at 0.97–1.00 Å
   C: 1 H at 1.09 Å, 1 to 2 O at 1.26–1.34 Å, 0 to 1 N at 1.27 Å
   N: 0 to 2 H at 1.02 Å, 1 N at 1.42 Å, 0 to 1 C at 1.27 Å
   O: 0 to 1 C at 1.26–1.34 Å, 0 to 1 Cu at 1.95 Å, 0 to 2 H at 0.97–1.00 Å

4) P2_1/c, 265.8 Å³ per formula unit, relative energy 0.0 kcal/mol; a = 8.042 Å, b = 8.346 Å, c = 7.953 Å, β = 95.3 °
   Cu: 6 O at 1.97–2.40 Å
   H: 0 to 1 N at 1.01 Å, 0 to 1 O at 0.98 Å, 0 to 1 C at 1.09 Å
   C: 0 to 1 H at 1.09 Å, 1 to 2 O at 1.26 Å, 0 to 2 N at 1.34 Å
   N: 2 H at 1.01 Å, 1 C at 1.34 Å
   O: 0 to 1 C at 1.26 Å, 0 to 1 Cu at 1.97–2.40 Å, 0 to 2 H at 0.98 Å

---

Crystal structures (±0.05 eV per atom)

CuC6
Space group Cmmm (No. 65), 14 atoms in the conventional cell
Cell: a = 5.128 Å, b = 12.351 Å, c = 4.913 Å
Cu ×2 at 0.0000 0.0000 0.0000
C ×4 at 0.0000 0.0000 0.3711
C ×8 at 0.6300 0.2497 0.0000
Volume 155.6 Å³ per formula unit, formation energy 9.92 eV per formula unit

BaSr3
Space group Fm-3m (No. 225), 16 atoms in the conventional cell
Cell: a = 9.586 Å
Ba ×4 at 0.0000 0.0000 0.0000
Sr ×8 at 0.7500 0.2500 0.7500
Sr ×4 at 0.5000 0.0000 0.0000
Volume 220.2 Å³ per formula unit, formation energy 0.02 eV per formula unit

CoCN4BrO3
Space group P1 (No. 1), 40 atoms in the conventional cell
Cell: a = 4.398 Å, b = 9.628 Å, c = 15.455 Å, α = 76.31 °, β = 87.88 °, γ = 89.55 °
Co ×1 at 0.0700 0.8682 0.4518
Co ×1 at 0.3942 0.6543 0.9436
Co ×1 at 0.5934 0.1370 0.6542
Co ×1 at 0.8766 0.4016 0.0381
C ×1 at 0.1075 0.1638 0.4946
C ×1 at 0.4019 0.3463 0.9269
C ×1 at 0.5698 0.6731 0.4988
C ×1 at 0.8856 0.7079 0.0553
Br ×1 at 0.0738 0.0750 0.1078
Br ×1 at 0.9425 0.3121 0.6754
Br ×1 at 0.6161 0.9768 0.8932
Br ×1 at 0.3900 0.7728 0.2901
N ×1 at 0.0803 0.8595 0.3432
N ×1 at 0.4098 0.8203 0.8757
N ×1 at 0.2685 0.1823 0.6942
N ×1 at 0.8663 0.2394 0.1093
N ×1 at 0.3847 0.6680 0.0651
N ×1 at 0.0666 0.6798 0.5227
N ×1 at 0.9029 0.3874 0.9162
N ×1 at 0.6024 0.1504 0.5270
N ×1 at 0.4364 0.1826 0.2874
N ×1 at 0.4209 0.5718 0.7676
N ×1 at 0.8323 0.9595 0.6804
N ×1 at 0.9035 0.4936 0.2258
N ×1 at 0.9287 0.8518 0.7036
N ×1 at 0.9638 0.4497 0.2953
N ×1 at 0.6362 0.1360 0.3242
N ×1 at 0.4802 0.6030 0.6961
O ×1 at 0.1114 0.0338 0.5093
O ×1 at 0.3953 0.4301 0.9781
O ×1 at 0.5686 0.8034 0.4905
O ×1 at 0.8953 0.6253 0.0032
O ×1 at 0.3524 0.2453 0.4898
O ×1 at 0.1590 0.3012 0.8964
O ×1 at 0.8168 0.5931 0.5047
O ×1 at 0.6330 0.7509 0.0870
O ×1 at 0.3226 0.5930 0.5069
O ×1 at 0.1280 0.7559 0.0843
O ×1 at 0.8594 0.2443 0.4893
O ×1 at 0.6536 0.2997 0.8968
Volume 158.8 Å³ per formula unit, formation energy 1.44 eV per formula unit

---

Na2Cu3H8C8O16 polymorphs (±7 meV/atom)

a) P1, 489.7 Å³ per formula unit, energy above the lowest 82 meV/atom
   Na: 6 to 7 O at 2.33–2.71 Å
   Cu: 2 O at 1.83–1.89 Å
   H: 0 to 1 C at 1.09–1.11 Å, 0 to 1 O at 0.98 Å
   C: 0 to 1 H at 1.09–1.11 Å, 1 to 3 O at 1.18–1.40 Å
   O: 1 to 2 C at 1.18–1.40 Å, 0 to 1 Cu at 1.83–1.89 Å, 0 to 2 Na at 2.33–2.71 Å, 0 to 1 H at 0.98 Å
b) P-1, 420.3 Å³ per formula unit, energy above the lowest 0 meV/atom
   Na: 7 O at 2.30–2.71 Å
   Cu: 5 to 6 O at 1.94–2.45 Å
   H: 1 C at 1.09 Å
   C: 1 H at 1.09 Å, 2 O at 1.24–1.28 Å
   O: 1 C at 1.24–1.28 Å, 0 to 2 Cu at 1.94–2.45 Å, 0 to 2 Na at 2.30–2.71 Å

---

Crystal structure (±0.03 eV/atom)

LiCu3C3O9
Space group P1 (No. 1), 48 atoms in the conventional cell
Cell: a = 3.249 Å, b = 13.335 Å, c = 13.687 Å, α = 118.33 °, β = 96.18 °, γ = 90.22 °
Li ×1; neighbours 4 O at 1.88–2.01 Å
Li ×1; neighbours 5 O at 1.90–2.38 Å
Li ×1; neighbours 4 O at 1.90–2.04 Å
Cu ×1; neighbours 5 O at 1.88–2.35 Å
Cu ×1; neighbours 4 O at 1.94–2.31 Å
Cu ×1; neighbours 3 O at 1.92–2.38 Å
Cu ×1; neighbours 5 O at 1.92–2.25 Å
Cu ×1; neighbours 5 O at 1.95–2.31 Å
Cu ×1; neighbours 5 O at 1.91–2.32 Å
Cu ×1; neighbours 5 O at 1.93–2.37 Å
Cu ×1; neighbours 4 O at 1.89–2.16 Å
Cu ×1; neighbours 3 O at 1.87–2.47 Å
C ×1; neighbours 3 O at 1.26–1.29 Å
C ×1; neighbours 3 O at 1.25–1.31 Å
C ×1; neighbours 3 O at 1.26–1.31 Å
C ×1; neighbours 3 O at 1.26–1.31 Å
C ×1; neighbours 3 O at 1.28 Å
C ×1; neighbours 3 O at 1.25–1.31 Å
C ×1; neighbours 3 O at 1.27–1.29 Å
C ×1; neighbours 3 O at 1.27–1.30 Å
C ×1; neighbours 3 O at 1.23–1.33 Å
O ×1; neighbours 1 C at 1.31 Å, 2 Cu at 1.97–2.35 Å
O ×1; neighbours 1 C at 1.26 Å, 1 Cu at 1.88 Å
O ×1; neighbours 1 C at 1.28 Å, 2 Cu at 1.96–2.04 Å
O ×1; neighbours 1 C at 1.29 Å, 2 Cu at 1.93–2.05 Å
O ×1; neighbours 1 C at 1.29 Å, 2 Cu at 1.93–2.31 Å
O ×1; neighbours 1 C at 1.31 Å, 2 Cu at 2.08 Å
O ×1; neighbours 1 C at 1.26 Å, 1 Cu at 1.94 Å
O ×1; neighbours 1 C at 1.25 Å, 2 Li at 1.93–2.02 Å, 1 Cu at 2.31 Å
O ×1; neighbours 1 C at 1.27 Å, 2 Li at 1.88–1.92 Å, 1 Cu at 2.38 Å
O ×1; neighbours 1 C at 1.31 Å, 1 Cu at 1.95 Å, 2 Li at 2.01–2.04 Å
O ×1; neighbours 1 C at 1.28 Å, 2 Cu at 1.94–2.18 Å, 1 Li at 2.38 Å
O ×1; neighbours 1 C at 1.28 Å, 1 Cu at 1.92 Å, 1 Li at 2.01 Å
O ×1; neighbours 1 C at 1.31 Å, 2 Cu at 1.92–2.25 Å
O ×1; neighbours 1 C at 1.33 Å, 2 Cu at 1.95–1.98 Å
O ×1; neighbours 1 C at 1.28 Å, 1 Li at 1.91 Å, 1 Cu at 1.93 Å
O ×1; neighbours 1 C at 1.28 Å, 2 Cu at 1.91–2.32 Å
O ×1; neighbours 1 C at 1.31 Å, 1 Li at 1.90 Å, 1 Cu at 1.93 Å
O ×1; neighbours 1 C at 1.27 Å, 1 Li at 1.99 Å, 1 Cu at 2.00 Å
O ×1; neighbours 1 C at 1.26 Å, 1 Cu at 1.93 Å
O ×1; neighbours 1 C at 1.29 Å, 1 Li at 1.92 Å, 1 Cu at 1.97 Å
O ×1; neighbours 1 C at 1.25 Å, 1 Cu at 1.98 Å
O ×1; neighbours 1 C at 1.29 Å, 2 Cu at 1.92–2.16 Å
O ×1; neighbours 1 C at 1.29 Å, 2 Cu at 1.87–2.18 Å
O ×1; neighbours 1 C at 1.30 Å, 2 Cu at 1.95–2.37 Å
O ×1; neighbours 1 C at 1.29 Å, 2 Cu at 1.89–2.47 Å
O ×1; neighbours 1 C at 1.28 Å, 1 Cu at 1.97 Å
O ×1; neighbours 1 C at 1.23 Å, 1 Li at 1.90 Å
Volume 172.7 Å³ per formula unit, formation energy -1.291 eV/atom

---

CuH12C5NS4 polymorphs (±7 meV/atom)

1) Pbca, 249.2 Å³ per formula unit, energy above the lowest 0 meV/atom; a = 10.819 Å, b = 11.309 Å, c = 16.294 Å
   Cu: 4 S at 2.27–2.38 Å
   H: 1 C at 1.09 Å
   C: 0 to 3 H at 1.09 Å, 0 to 1 N at 1.49 Å, 0 to 3 S at 1.69–1.73 Å
   S: 0 to 1 C at 1.69–1.73 Å, 0 to 2 Cu at 2.27–2.38 Å, 0 to 1 S at 2.05 Å
   N: 4 C at 1.49 Å

2) P-42_1c, 263.3 Å³ per formula unit, energy above the lowest 3 meV/atom; a = 13.731 Å, c = 11.173 Å
   Cu: 3 S at 2.22–2.28 Å
   H: 1 C at 1.09 Å
   C: 0 to 3 S at 1.68–1.74 Å, 0 to 3 H at 1.09 Å, 0 to 1 N at 1.49 Å
   S: 0 to 1 C at 1.68–1.74 Å, 0 to 2 Cu at 2.22–2.28 Å, 0 to 1 S at 2.07 Å
   N: 4 C at 1.49 Å

---

Crystal structure (±3 kJ/mol per atom)

### CuC2O6
Space group P2_1/c (No. 14), 36 atoms in the conventional cell
Cell: a = 7.420 Å, b = 8.656 Å, c = 8.367 Å, β = 109.16 °
Cu ×2 at 0.5000 0.5000 0.0000; neighbours 6 O at 2.16–2.38 Å
Cu ×2 at 0.0000 0.0000 0.0000; neighbours 4 O at 1.81 Å
C ×4 at 0.4734 0.6547 0.6341; neighbours 2 O at 1.16 Å
C ×4 at 0.0886 0.1357 0.4194; neighbours 2 O at 1.15 Å
O ×4 at 0.5388 0.5772 0.7522; neighbours 1 C at 1.16 Å, 1 Cu at 2.28 Å
O ×4 at 0.4129 0.7381 0.5206; neighbours 1 C at 1.16 Å, 1 Cu at 2.38 Å
O ×4 at 0.9568 0.1665 0.4571; neighbours 1 C at 1.15 Å
O ×4 at 0.2216 0.1006 0.3827; neighbours 1 C at 1.17 Å, 1 Cu at 2.16 Å
O ×4 at 0.2350 0.0676 0.0086; neighbours 1 O at 1.44 Å, 1 Cu at 1.82 Å
O ×4 at 0.8984 0.5560 0.6608; neighbours 1 O at 1.44 Å, 1 Cu at 1.81 Å
Volume 126.9 Å³ per formula unit, formation energy -759 kJ/mol